## Median bond lengths in relaxed crystals (computed)

bond: Pm–Se, Pm–Se
neighbours: 6, 8
average length, median (Å): 2.91, 3.05
average length, middle 80% (Å): 2.88–2.93, 2.99–3.22
crystals: 4, 4
example: MgPm2Se4, Pm2Se3

| bond | neighbours | average length, median (Å) | average length, middle 80% (Å) | crystals | example |
| --- | --- | --- | --- | --- | --- |
| Mo(IV)–S | 6 | 2.40 | 2.40–2.40 | 6 | MoS2 |

bond	neighbours	average length, median (Å)	average length, middle 80% (Å)	crystals	example
Na(I)–N	2	2.36	2.18–2.38	11	Na5LiN2
Na(I)–N	3	2.55	2.46–2.56	10	Na3Li3N2
Na(I)–N	4	2.57	2.50–2.64	7	NaCdN

Na–Te: neighbours 6; average length, median 3.23 Å; average length, middle 80% 3.19–3.27 Å; crystals 13; example NaTe3.

bond,neighbours,"average length, median (Å)","average length, middle 80% (Å)",crystals,example
Tl(I)–S,5,3.18,3.09–3.33,4,Tl4ZrS4
Tl(I)–S,6,3.22,3.17–3.29,10,Tl3Al7S12

| bond | neighbours | average length, median (Å) | average length, middle 80% (Å) | crystals | example |
| --- | --- | --- | --- | --- | --- |
| Nb–I | 6 | 2.80 | 2.78–2.88 | 4 | Nb3I8 |